Relaxed crystal structures (calculated, from a machine-learned potential, ±0.05 eV/atom)

Mg6CoNbO8
Space group P4/mmm (No. 123), 16 atoms in the conventional cell
Cell: a = 4.220 Å, c = 8.616 Å
Mg ×1 at 0.0000 0.0000 0.5000; neighbours 6 O at 2.07–2.11 Å
Mg ×1 at 0.5000 0.5000 0.5000; neighbours 6 O at 2.08–2.11 Å
Mg ×4 at 0.5000 0.0000 0.7440; neighbours 6 O at 2.10–2.21 Å
Nb ×1 at 0.5000 0.5000 0.0000; neighbours 6 O at 2.11–2.23 Å
Co ×1 at 0.0000 0.0000 0.0000; neighbours 6 O at 2.11–2.24 Å
O ×2 at 0.0000 0.0000 0.7397; neighbours 5 Mg at 2.07–2.11 Å, 1 Co at 2.24 Å
O ×2 at 0.5000 0.5000 0.7416; neighbours 5 Mg at 2.08–2.11 Å, 1 Nb at 2.23 Å
O ×2 at 0.5000 0.0000 0.0000; neighbours 2 Nb at 2.11 Å, 2 Co at 2.11 Å, 2 Mg at 2.21 Å
O ×2 at 0.5000 0.0000 0.5000; neighbours 6 Mg at 2.10 Å
Volume 153.4 Å³ per formula unit, formation energy -2.622 eV/atom
Same arrangement of atoms: LiMg6AlO8, LiMg6MnO8, Mg6CuHfO8, Mg6YFeO8

Na3Eu
Space group Fm-3m (No. 225), 16 atoms in the conventional cell
Cell: a = 8.645 Å
Na ×8 at 0.2500 0.7500 0.7500; neighbours 4 Eu at 3.74 Å, 4 Na at 3.74 Å
Na ×4 at 0.5000 0.0000 0.0000; neighbours 8 Na at 3.74 Å, 6 Eu at 4.32 Å
Eu ×4 at 0.0000 0.0000 0.0000; neighbours 14 Na at 3.74–4.32 Å
Volume 161.5 Å³ per formula unit, formation energy 0.074 eV/atom
Same arrangement of atoms: Mg3Er, KHg3, Na3Pu, OsGe3

Re2C
Space group P6_3/mmc (No. 194), 6 atoms in the conventional cell
Cell: a = 2.838 Å, c = 9.842 Å
Re ×4 at 0.3333 0.6667 0.6083; neighbours 3 C at 2.15 Å, 10 Re at 2.69–2.84 Å
C ×2 at 0.3333 0.6667 0.2500; neighbours 6 Re at 2.15 Å
Volume 34.3 Å³ per formula unit, formation energy -0.032 eV/atom
Same arrangement of atoms: Pt2B

LiFeVP2O8F2
Space group P1 (No. 1), 15 atoms in the conventional cell
Cell: a = 5.044 Å, b = 5.253 Å, c = 7.219 Å, α = 109.88 °, β = 105.88 °, γ = 97.08 °
Li ×1 at 0.9302 0.5658 0.1759; neighbours 1 F at 1.89 Å, 4 O at 2.03–2.13 Å
V ×1 at 0.0008 0.9989 0.9955; neighbours 4 O at 1.75–1.97 Å, 2 F at 1.88–1.94 Å
Fe ×1 at 0.5075 0.5000 0.5052; neighbours 4 O at 1.93–2.00 Å, 2 F at 1.95–2.04 Å
P ×1 at 0.4349 0.1234 0.7573; neighbours 4 O at 1.50–1.59 Å
P ×1 at 0.5621 0.8800 0.2409; neighbours 4 O at 1.51–1.56 Å
O ×1 at 0.2624 0.1283 0.9122; neighbours 1 P at 1.59 Å, 1 V at 1.75 Å
O ×1 at 0.3548 0.8292 0.5964; neighbours 1 P at 1.51 Å, 1 Fe at 1.96 Å
O ×1 at 0.3544 0.3351 0.6695; neighbours 1 P at 1.50 Å, 1 Fe at 1.95 Å
O ×1 at 0.2388 0.7933 0.1260; neighbours 1 P at 1.54 Å, 1 V at 1.97 Å, 1 Li at 2.03 Å
O ×1 at 0.7471 0.2155 0.9015; neighbours 1 P at 1.54 Å, 1 V at 1.95 Å, 1 Li at 2.06 Å
O ×1 at 0.6536 0.6678 0.3308; neighbours 1 P at 1.53 Å, 1 Fe at 2.00 Å, 1 Li at 2.03 Å
O ×1 at 0.6535 0.1777 0.3979; neighbours 1 P at 1.51 Å, 1 Fe at 1.93 Å
O ×1 at 0.7205 0.8509 0.0798; neighbours 1 P at 1.56 Å, 1 V at 1.87 Å, 1 Li at 2.13 Å
F ×1 at 0.1366 0.3222 0.2589; neighbours 1 Li at 1.89 Å, 1 V at 1.94 Å, 1 Fe at 2.04 Å
F ×1 at 0.8612 0.6851 0.7410; neighbours 1 V at 1.88 Å, 1 Fe at 1.95 Å
Volume 168.0 Å³ per formula unit, formation energy -2.513 eV/atom